# SiO2 with oxides of group 3 (calculated, ±13 kJ/mol)

element,reaction,energy per formula unit of product (kJ/mol),change in volume (%)
Sc,Sc2O3 + SiO2 → Sc2SiO5,-11,-3.4
Y,Y2O3 + SiO2 → Y2SiO5,-82,-4.4
La,La2O3 + SiO2 → La2SiO5,-137,-2.3

* * *

# P2O5 with oxides of the lanthanides (±20 kJ/mol)

| element | reaction | reaction energy per formula unit formed (kJ/mol) |
| --- | --- | --- |
| La | La2O3 + 3 P2O5 → 2 LaP3O9 | -397 |
| Ce | Ce2O3 + 3 P2O5 → 2 CeP3O9 | -380 |
| Pr | Pr2O3 + 3 P2O5 → 2 PrP3O9 | -373 |
| Nd | Nd2O3 + 3 P2O5 → 2 NdP3O9 | -371 |
| Sm | Sm2O3 + 3 P2O5 → 2 SmP3O9 | -364 |
| Eu | Eu2O3 + 3 P2O5 → 2 EuP3O9 | -351 |
| Gd | Gd2O3 + 3 P2O5 → 2 GdP3O9 | -356 |
| Tb | Tb2O3 + 3 P2O5 → 2 TbP3O9 | -336 |
| Dy | Dy2O3 + 3 P2O5 → 2 DyP3O9 | -353 |
| Ho | Ho2O3 + 3 P2O5 → 2 HoP3O9 | -341 |
| Er | Er2O3 + 3 P2O5 → 2 ErP3O9 | -352 |
| Tm | Tm2O3 + 3 P2O5 → 2 TmP3O9 | -340 |
| Lu | Lu2O3 + 3 P2O5 → 2 LuP3O9 | -334 |